# Lowest-energy products of mixtures of solids, 0 K (computed, machine-learned potential)

AuCl3 + Lu ⟶ Au + LuCl3   −8.63 ± 0.1 eV
2 TaBr5 + 5 Sr ⟶ 2 Ta + 5 SrBr2   −24.77 ± 0.3 eV
CeF4 + 2 Sr ⟶ Ce + 2 SrF2   −5.79 ± 0.14 eV
PbF2 + 2 Li ⟶ Pb + 2 LiF   −5.88 ± 0.1 eV
LuCl3 + 3 Li ⟶ Lu + 3 LiCl   −2.87 ± 0.14 eV
MoTe2 + Er2Te3: no products of lower energy found

---

# Polymorphs of Au3N3Cl12O2 (±13 kJ/mol)

A) P1, 497.1 Å³ per formula unit, energy above the lowest 428.2 kJ/mol; a = 9.864 Å, b = 10.074 Å, c = 12.094 Å, α = 92.3 °, β = 109.2 °, γ = 116.2 °
   Au: 4 Cl at 2.22–2.43 Å
   N: 0 to 1 N at 1.10 Å
   Cl: 1 Au at 2.22–2.43 Å, 0 to 1 O at 1.52–1.54 Å, 0 to 1 Cl at 2.11 Å
   O: 1 Cl at 1.52–1.54 Å

B) P1, 483.3 Å³ per formula unit, energy above the lowest 0.0 kJ/mol; a = 8.264 Å, b = 9.294 Å, c = 13.306 Å, α = 76.7 °, β = 78.6 °, γ = 80.1 °
   Au: 4 Cl at 2.24–2.42 Å
   N: 0 to 1 Cl at 1.65 Å, 0 to 1 O at 1.07 Å
   Cl: 1 Au at 2.24–2.42 Å, 0 to 1 N at 1.65 Å
   O: 1 N at 1.07 Å

---

# K2JAuCl6, J = La, Ce, Pr, Sm and Er, space group Fm-3m (No. 225) (±0.7 kcal/mol per atom)

| compound | a (Å) | J–Cl distance (Å) | formation energy from the elements (kcal/mol) |
| --- | --- | --- | --- |
| K2LaAuCl6 | 10.836 | 2.74 | -426 |
| K2CeAuCl6 | 10.774 | 2.71 | -426 |
| K2PrAuCl6 | 10.736 | 2.69 | -425 |
| K2SmAuCl6 | 10.649 | 2.65 | -427 |
| K2ErAuCl6 | 10.508 | 2.58 | -435 |

---

# K2LAuCl6, L = Al, Ga and In, space group Fm-3m (No. 225) (±0.03 eV/atom)

| compound | a (Å) | volume per formula unit (Å³) | L–Cl distance (Å) | formation energy (eV/atom) |
| --- | --- | --- | --- | --- |
| K2AlAuCl6 | 9.959 | 246.9 | 2.31 | -1.587 |
| K2GaAuCl6 | 10.003 | 250.2 | 2.35 | -1.390 |
| K2InAuCl6 | 10.284 | 271.9 | 2.49 | -1.396 |